Lowest-energy products of mixtures of solids, 0 K (computed, machine-learned potential)

AuCl3 + CuCl2: no products of lower energy found

MgS + Pm -> Mg + PmS
Formation energies (kcal/mol): MgS -80.5; Pm 0.0; Mg 0.0; PmS -110.5.
ΔE = 1×(0.0) + 1×(-110.5) − 1×(-80.5) − 1×(0.0) ≈ -30 ± 2 kcal/mol

5 Tm2O3 + 7 MoO2 -> 3 Tm2MoO6 + Tm4Mo4O11
Formation energies (kcal/mol): Tm2O3 -454; MoO2 -141; Tm2MoO6 -661; Tm4Mo4O11 -1296.
ΔE = 3×(-661) + 1×(-1296) − 5×(-454) − 7×(-141) = -22 ± 15 kcal/mol

PuS2 + 2 K -> K2S + PuS
Formation energies (kcal/mol): PuS2 -125; K 0; K2S -87; PuS -99.
ΔE = 1×(-87) + 1×(-99) − 1×(-125) − 2×(0) = -61 ± 10 kcal/mol

3 PBr5 + 5 Pm -> 3 P + 5 PmBr3
Formation energies (kcal/mol): PBr5 -45.7; Pm 0.0; P 0.0; PmBr3 -190.3.
ΔE = 3×(0.0) + 5×(-190.3) − 3×(-45.7) − 5×(0.0) ≈ -814 ± 10 kcal/mol

NaF + W: no products of lower energy found

Sb2Te3 + SrTe: no products of lower energy found

PbI2 + ThI4: no products of lower energy found

---

H2O + Au: no products of lower energy found
CuF2 + 2 Tl -> Cu + 2 TlF   -1.16 ± 0.1 eV
TcS2 + Ag2S: no products of lower energy found
CdI2 + Ir: no products of lower energy found
3 SbCl5 + 5 Al -> 3 Sb + 5 AlCl3   -22.25 ± 0.5 eV
3 GeS + 2 Cr -> 3 Ge + Cr2S3   -2.76 ± 0.3 eV
WTe2 + Bi2Te3: no products of lower energy found
MgTe + Sc -> Mg + ScTe   -0.51 ± 0.12 eV
3 ReO2 + 4 Tb -> 3 Re + 2 Tb2O3   -24.66 ± 0.3 eV
CeF4 + SrF2: no products of lower energy found

---

TiS2 + SrS: no products of lower energy found
9 SnSe2 + 12 Cr -> 7 Sn + 4 Cr3Se4 + 2 SnSe   -231 ± 30 kcal/mol
6 PtTe + MoTe2 -> MoPt2 + 4 PtTe2   -26 ± 10 kcal/mol

---

SrCl2 + RuCl3: no products of lower energy found

LiI + Co: no products of lower energy found

EuBr2 + IrBr3: no products of lower energy found

---

AgBr + CaBr2: no products of lower energy found
La2S3 + Pd: no products of lower energy found

---

4 Bi2Te3 + 8 Tl2Te3 -> 16 Te + Tl9BiTe6 + 7 TlBiTe2   -78 ± 150 kJ/mol
PbF2 + Zn -> Pb + ZnF2   -101 ± 8 kJ/mol
Sc2Se3 + HgSe: no products of lower energy found